## Crystal structures (calculated, ±1.2 kcal/mol per atom)

### ErAg3
Space group P6_3/mmc (No. 194), 8 atoms in the conventional cell
Cell: a = 6.140 Å, c = 4.815 Å
Er ×2 at 0.6667 0.3333 0.2500; neighbours 12 Ag at 3.05–3.07 Å, 6 Er at 4.28 Å
Ag ×6 at 0.3152 0.1576 0.7500; neighbours 8 Ag at 2.90–3.24 Å, 4 Er at 3.05–3.07 Å
Volume 78.6 Å³ per formula unit, formation energy -17 kcal/mol

### Er3Ag3Ga8
Space group Immm (No. 71), 28 atoms in the conventional cell
Cell: a = 4.240 Å, b = 9.483 Å, c = 12.663 Å
Er ×2 at 0.5000 0.0000 0.5000; neighbours 12 Ga at 3.16–3.23 Å, 4 Ag at 3.59 Å, 4 Er at 3.78–4.24 Å
Er ×4 at 0.5000 0.0000 0.2012; neighbours 12 Ga at 3.04–3.55 Å, 4 Ag at 3.14–3.31 Å, 3 Er at 3.78–4.24 Å
Ga ×8 at 0.5000 0.2833 0.3584; neighbours 3 Ga at 2.58–2.67 Å, 3 Ag at 2.73–2.78 Å, 4 Er at 3.05–3.34 Å
Ga ×8 at 0.0000 0.8697 0.6577; neighbours 4 Ga at 2.47–2.67 Å, 1 Ag at 2.60 Å, 5 Er at 3.04–3.55 Å
Ag ×2 at 0.5000 0.5000 0.5000; neighbours 4 Ga at 2.73 Å, 4 Ag at 2.81 Å, 4 Er at 3.31 Å
Ag ×4 at 0.0000 0.6943 0.5000; neighbours 6 Ga at 2.60–2.78 Å, 2 Ag at 2.81 Å, 4 Er at 3.14–3.59 Å
Volume 254.6 Å³ per formula unit, formation energy -168 kcal/mol

### ErAgGe
Space group P-62m (No. 189), 9 atoms in the conventional cell
Cell: a = 7.036 Å, c = 4.149 Å
Er ×3 at 0.5842 0.0000 0.0000; neighbours 5 Ge at 2.93–2.96 Å, 6 Ag at 3.13–3.29 Å, 6 Er at 3.66–4.15 Å
Ag ×3 at 0.7494 0.7494 0.5000; neighbours 4 Ge at 2.68–2.72 Å, 2 Ag at 3.05 Å, 6 Er at 3.13–3.29 Å
Ge ×1 at 0.0000 0.0000 0.0000; neighbours 6 Ag at 2.72 Å, 3 Er at 2.93 Å
Ge ×2 at 0.6667 0.3333 0.5000; neighbours 3 Ag at 2.68 Å, 6 Er at 2.96 Å
Volume 59.3 Å³ per formula unit, formation energy -49 kcal/mol

---

## Crystal structures (±0.05 eV/atom)

AgEr6Ge2S14
Space group P1 (No. 1), 23 atoms in the conventional cell
Cell: a = 5.691 Å, b = 9.697 Å, c = 9.725 Å, α = 119.81 °, β = 90.09 °, γ = 90.00 °
Er ×1 at 0.2607 0.7766 0.6419
Er ×1 at 0.2618 0.3557 0.1335
Er ×1 at 0.2611 0.8670 0.2225
Er ×1 at 0.7616 0.2240 0.3581
Er ×1 at 0.7624 0.6436 0.8662
Er ×1 at 0.7620 0.1329 0.7769
Ag ×1 at 0.5335 0.0003 0.0008
Ge ×1 at 0.1829 0.3325 0.6665
Ge ×1 at 0.6786 0.6671 0.3334
S ×1 at 0.7980 0.8365 0.7347
S ×1 at 0.7932 0.2614 0.0998
S ×1 at 0.7939 0.9006 0.1617
S ×1 at 0.2951 0.1634 0.2674
S ×1 at 0.2988 0.7371 0.8971
S ×1 at 0.2987 0.1021 0.8392
S ×1 at 0.5647 0.3338 0.6674
S ×1 at 0.0608 0.6658 0.3317
S ×1 at 0.5158 0.9039 0.4805
S ×1 at 0.5160 0.5184 0.4217
S ×1 at 0.5160 0.5782 0.0968
S ×1 at 0.0188 0.0955 0.5198
S ×1 at 0.0189 0.4817 0.5789
S ×1 at 0.0203 0.4220 0.9033
Volume 465.7 Å³ per formula unit, formation energy -1.691 eV/atom

ErAgHg2
Space group Fm-3m (No. 225), 16 atoms in the conventional cell
Cell: a = 6.919 Å
Er ×4 at 0.0000 0.0000 0.0000
Ag ×4 at 0.5000 0.5000 0.5000
Hg ×8 at 0.7500 0.2500 0.7500
Volume 82.8 Å³ per formula unit, formation energy -0.452 eV/atom
Same arrangement of atoms: Li2InPb, CaNdCd2, SrAcHg2, NdErTl2

Er2AgHg
Space group Fm-3m (No. 225), 16 atoms in the conventional cell
Cell: a = 7.192 Å
Er ×8 at 0.2500 0.7500 0.2500
Ag ×4 at 0.0000 0.0000 0.0000
Hg ×4 at 0.5000 0.0000 0.0000
Volume 93.0 Å³ per formula unit, formation energy -0.478 eV/atom
Same arrangement of atoms: Ca2ZnHg, MgPm2Si, LiDy2Tc, LiLu2Al